Crystal structures (computed, ±0.05 eV per atom)

Mg14AlSn
Space group Amm2 (No. 38), 32 atoms in the conventional cell
Cell: a = 10.225 Å, b = 6.391 Å, c = 10.881 Å
Mg ×2; neighbours 12 Mg at 3.14–3.20 Å
Mg ×2; neighbours 12 Mg at 3.14–3.20 Å
Mg ×4; neighbours 8 Mg at 3.10–3.20 Å, 2 Al at 3.12–3.19 Å, 2 Sn at 3.13–3.18 Å
Mg ×4; neighbours 12 Mg at 3.14–3.20 Å
Mg ×8; neighbours 1 Al at 3.09 Å, 10 Mg at 3.10–3.24 Å, 1 Sn at 3.11 Å
Mg ×4; neighbours 1 Al at 3.09 Å, 11 Mg at 3.12–3.20 Å
Mg ×4; neighbours 1 Sn at 3.14 Å, 11 Mg at 3.14–3.20 Å
Al ×2; neighbours 10 Mg at 3.09–3.19 Å, 2 Sn at 3.20 Å
Sn ×2; neighbours 10 Mg at 3.11–3.18 Å, 2 Al at 3.20 Å
Volume 355.5 Å³ per formula unit, formation energy -0.19 eV per formula unit

---

Sr4Mg3Al5
Space group P6_3/mmc (No. 194), 24 atoms in the conventional cell
Cell: a = 6.031 Å, c = 19.754 Å
Sr ×4; neighbours 9 Al at 3.49 Å, 4 Sr at 3.51–3.67 Å, 3 Mg at 3.63 Å
Sr ×4; neighbours 6 Al at 3.38–3.57 Å, 6 Mg at 3.62 Å, 4 Sr at 3.67–4.02 Å
Mg ×6; neighbours 4 Mg at 3.02 Å, 6 Sr at 3.62 Å
Al ×4; neighbours 3 Al at 2.79 Å, 6 Sr at 3.50–3.57 Å
Al ×6; neighbours 4 Al at 2.79–2.94 Å, 6 Sr at 3.38–3.49 Å
Volume 311.1 Å³ per formula unit, formation energy -2.61 eV per formula unit

---

SrMg6Al
Space group Pm (No. 6), 8 atoms in the conventional cell
Cell: a = 6.378 Å, b = 4.919 Å, c = 6.686 Å, β = 107.12 °
Sr ×1; neighbours 11 Mg at 3.22–3.58 Å, 2 Al at 3.31 Å
Mg ×1; neighbours 1 Al at 3.08 Å, 8 Mg at 3.10–3.41 Å, 2 Sr at 3.53 Å
Mg ×1; neighbours 7 Mg at 2.95–3.51 Å, 1 Al at 3.10 Å, 2 Sr at 3.39 Å
Mg ×1; neighbours 9 Mg at 3.17–3.52 Å, 1 Al at 3.20 Å, 2 Sr at 3.58 Å
Mg ×1; neighbours 2 Al at 2.95 Å, 8 Mg at 3.10–3.44 Å, 1 Sr at 3.52 Å
Mg ×1; neighbours 7 Mg at 3.06–3.52 Å, 2 Al at 3.24 Å, 2 Sr at 3.27–3.43 Å
Mg ×1; neighbours 9 Mg at 2.95–3.44 Å, 2 Sr at 3.22–3.41 Å
Al ×1; neighbours 7 Mg at 2.95–3.24 Å, 2 Sr at 3.31 Å
Volume 200.5 Å³ per formula unit, formation energy 0.21 eV per formula unit

---

SrMg16Al12
Space group I-43m (No. 217), 58 atoms in the conventional cell
Cell: a = 10.563 Å
Sr ×2; neighbours 12 Al at 3.26 Å, 4 Mg at 3.32 Å
Mg ×8; neighbours 6 Mg at 3.01–3.52 Å, 6 Al at 3.21 Å, 1 Sr at 3.32 Å
Mg ×24; neighbours 5 Al at 2.83–3.17 Å, 8 Mg at 3.01–3.52 Å
Al ×24; neighbours 3 Al at 2.75–2.81 Å, 7 Mg at 2.83–3.21 Å, 1 Sr at 3.26 Å
Volume 589.2 Å³ per formula unit, formation energy -1.53 eV per formula unit

---

SrMg16Al12
Space group R3m (No. 160), 87 atoms in the conventional cell
Cell: a = 15.097 Å, c = 8.997 Å
Sr ×3; neighbours 7 Mg at 3.14–3.56 Å, 9 Al at 3.27–3.32 Å
Mg ×9; neighbours 5 Mg at 3.05–3.42 Å, 6 Al at 3.06–3.11 Å
Mg ×9; neighbours 5 Al at 2.79–3.24 Å, 7 Mg at 3.10–3.42 Å, 1 Sr at 3.14 Å
Mg ×9; neighbours 5 Al at 2.89–3.16 Å, 7 Mg at 3.05–3.27 Å, 1 Sr at 3.56 Å
Mg ×3; neighbours 12 Al at 3.15–3.26 Å, 3 Mg at 3.15 Å, 1 Sr at 3.40 Å
Mg ×18; neighbours 5 Al at 2.91–3.27 Å, 7 Mg at 3.07–3.17 Å
Al ×9; neighbours 3 Al at 2.66–2.80 Å, 8 Mg at 2.89–3.27 Å, 1 Sr at 3.32 Å
Al ×9; neighbours 3 Al at 2.66–2.75 Å, 8 Mg at 2.79–3.21 Å
Al ×18; neighbours 3 Al at 2.73–2.85 Å, 7 Mg at 2.91–3.26 Å, 1 Sr at 3.27 Å
Volume 591.9 Å³ per formula unit, formation energy -1.38 eV per formula unit

---

Mg16TaAl12
Space group I-43m (No. 217), 58 atoms in the conventional cell
Cell: a = 10.387 Å
Mg ×24; neighbours 5 Al at 2.89–3.14 Å, 8 Mg at 3.02–3.50 Å
Mg ×8; neighbours 6 Mg at 3.02–3.50 Å, 6 Al at 3.03 Å, 1 Ta at 3.08 Å
Ta ×2; neighbours 4 Mg at 3.08 Å, 12 Al at 3.13 Å
Al ×24; neighbours 3 Al at 2.62–2.71 Å, 7 Mg at 2.89–3.14 Å, 1 Ta at 3.13 Å
Volume 560.3 Å³ per formula unit, formation energy -0.04 eV per formula unit